Crystal structures of LiNi2S3O12 (computed, ±12 kJ/mol)

A) P-1, 203.0 Å³ per formula unit, energy above the lowest 6.6 kJ/mol
   Li: 4 O at 2.08–2.24 Å
   Ni: 6 O at 1.84–2.14 Å
   S: 4 O at 1.44–1.53 Å
   O: 1 S at 1.44–1.53 Å, 1 Ni at 1.84–2.14 Å, 0 to 1 Li at 2.08–2.24 Å

B) P2_1/c, 199.9 Å³ per formula unit, energy above the lowest 0.0 kJ/mol
   Li: 5 O at 1.95–2.46 Å
   Ni: 6 O at 1.85–2.18 Å
   S: 4 O at 1.44–1.53 Å
   O: 1 S at 1.44–1.53 Å, 1 Ni at 1.85–2.18 Å, 0 to 1 Li at 1.95–2.46 Å